Crystal structures (calculated, from a machine-learned potential, ±0.05 eV per atom)

SiO2
Space group Cmc2_1 (No. 36), 96 atoms in the conventional cell
Cell: a = 8.320 Å, b = 19.856 Å, c = 9.990 Å
Si ×8 at 0.8105 0.3016 0.1068
Si ×8 at 0.3131 0.6905 0.8940
Si ×8 at 0.6867 0.4459 0.1053
Si ×8 at 0.1839 0.5447 0.8933
O ×8 at 0.2563 0.7488 0.9942
O ×4 at 0.0000 0.2956 0.1348
O ×4 at 0.5000 0.6739 0.9173
O ×8 at 0.7142 0.2850 0.2423
O ×8 at 0.7689 0.3767 0.0567
O ×8 at 0.2094 0.6237 0.9219
O ×4 at 0.5000 0.4326 0.1369
O ×4 at 0.0000 0.5252 0.9227
O ×8 at 0.7732 0.4721 0.2398
O ×8 at 0.7024 0.5014 0.9900
Volume 51.6 Å³ per formula unit, formation energy -9.47 eV per formula unit

BaPrO3
Space group Pm-3m (No. 221), 5 atoms in the conventional cell
Cell: a = 4.391 Å
Ba ×1 at 0.5000 0.5000 0.5000
Pr ×1 at 0.0000 0.0000 0.0000
O ×3 at 0.0000 0.5000 0.0000
Volume 84.7 Å³ per formula unit, formation energy -15.97 eV per formula unit

SnP2O7
Space group P2_1/c (No. 14), 40 atoms in the conventional cell
Cell: a = 5.947 Å, b = 8.972 Å, c = 10.420 Å, β = 101.63 °
Sn ×4 at 0.3713 0.0647 0.2324
P ×4 at 0.5164 0.7052 0.5443
P ×4 at 0.8413 0.2371 0.1860
O ×4 at 0.4128 0.1348 0.4208
O ×4 at 0.7430 0.2075 0.0333
O ×4 at 0.0877 0.3068 0.7091
O ×4 at 0.8227 0.0972 0.7103
O ×4 at 0.3384 0.1360 0.0433
O ×4 at 0.5229 0.8834 0.1682
O ×4 at 0.2987 0.8581 0.7395
Volume 136.1 Å³ per formula unit, formation energy -22.65 eV per formula unit

Y3Pt4Ge6
Space group P2_1/m (No. 11), 26 atoms in the conventional cell
Cell: a = 8.699 Å, b = 4.299 Å, c = 13.050 Å, β = 99.59 °
Y ×2 at 0.2346 0.7500 0.9390
Y ×2 at 0.4105 0.7500 0.6869
Y ×2 at 0.0668 0.2500 0.3142
Ge ×2 at 0.4144 0.2500 0.0677
Ge ×2 at 0.8738 0.2500 0.5074
Ge ×2 at 0.1187 0.2500 0.0675
Ge ×2 at 0.3040 0.7500 0.2154
Ge ×2 at 0.1945 0.2500 0.7767
Ge ×2 at 0.6225 0.7500 0.5023
Pt ×2 at 0.6450 0.2500 0.5986
Pt ×2 at 0.0298 0.7500 0.1250
Pt ×2 at 0.1513 0.2500 0.5878
Pt ×2 at 0.4674 0.2500 0.8758
Volume 240.6 Å³ per formula unit, formation energy -12.11 eV per formula unit

UCl2O2
Space group Pnma (No. 62), 20 atoms in the conventional cell
Cell: a = 5.693 Å, b = 8.413 Å, c = 8.694 Å
U ×4 at 0.0668 0.7500 0.4332
Cl ×8 at 0.3101 0.9425 0.8755
O ×4 at 0.6959 0.2500 0.4394
O ×4 at 0.8317 0.7500 0.2916
Volume 104.1 Å³ per formula unit, formation energy -12.99 eV per formula unit

Ru
Space group Fm-3m (No. 225), 4 atoms in the conventional cell
Cell: a = 3.781 Å
Ru ×4 at 0.0000 0.0000 0.0000
Volume 13.5 Å³ per formula unit, formation energy 0.12 eV per formula unit